## Crystal structure (computed, ±0.05 eV per atom)

### MnH2O2
Space group P3m1 (No. 156), 5 atoms in the conventional cell
Cell: a = 3.552 Å, c = 4.394 Å
Mn ×1 at 0.3333 0.6667 0.9715
H ×1 at 0.0000 0.0000 0.0210
H ×1 at 0.6667 0.3333 0.4251
O ×1 at 0.0000 0.0000 0.7992
O ×1 at 0.6667 0.3333 0.2058
Volume 48.0 Å³ per formula unit, formation energy -6.43 eV per formula unit


## Crystal structures (±5 kJ/mol per atom)

Bi7Ta3O18
Space group C2/m (No. 12), 112 atoms in the conventional cell
Cell: a = 31.926 Å, b = 7.572 Å, c = 6.619 Å, β = 93.10 °
Ta ×8 at 0.9440 0.2507 0.8795; neighbours 6 O at 1.89–2.13 Å
Ta ×4 at 0.7500 0.2500 0.5000; neighbours 6 O at 1.98–2.00 Å
Bi ×4 at 0.7519 0.5000 0.9763; neighbours 7 O at 2.19–2.89 Å
Bi ×4 at 0.5504 0.0000 0.6556; neighbours 6 O at 2.07–2.69 Å
Bi ×8 at 0.6453 0.2468 0.8373; neighbours 6 O at 2.26–2.74 Å
Bi ×4 at 0.8536 0.5000 0.6795; neighbours 6 O at 2.15–2.63 Å
Bi ×4 at 0.5547 0.5000 0.6034; neighbours 6 O at 2.04–2.86 Å
Bi ×4 at 0.6609 0.5000 0.3115; neighbours 7 O at 2.24–2.73 Å
O ×4 at 0.6176 0.5000 0.5665; neighbours 4 Bi at 2.04–2.74 Å
O ×4 at 0.6835 0.5000 0.9883; neighbours 4 Bi at 2.19–2.45 Å
O ×8 at 0.9280 0.7888 0.1839; neighbours 1 Ta at 2.13 Å, 3 Bi at 2.18–2.51 Å
O ×8 at 0.5503 0.1967 0.3968; neighbours 1 Ta at 1.89 Å, 2 Bi at 2.27–2.67 Å
O ×4 at 0.9531 0.0000 0.8297; neighbours 2 Ta at 1.95 Å, 1 Bi at 2.86 Å
O ×8 at 0.6192 0.2927 0.1428; neighbours 1 Ta at 2.04 Å, 3 Bi at 2.26–2.63 Å
O ×4 at 0.5694 0.0000 0.0568; neighbours 2 Ta at 1.99 Å, 1 Bi at 2.69 Å
O ×4 at 0.8322 0.5000 0.9941; neighbours 4 Bi at 2.23–2.56 Å
O ×8 at 0.6896 0.7977 0.4230; neighbours 1 Ta at 2.00 Å, 2 Bi at 2.15–2.53 Å
O ×8 at 0.7607 0.6998 0.2139; neighbours 1 Ta at 1.98 Å, 2 Bi at 2.19–2.62 Å
O ×4 at 0.6153 0.0000 0.6655; neighbours 4 Bi at 2.07–2.54 Å
O ×4 at 0.7344 0.5000 0.5430; neighbours 2 Ta at 1.98 Å, 2 Bi at 2.73–2.89 Å
O ×4 at 0.0000 0.2824 0.0000; neighbours 2 Ta at 1.93 Å
Volume 399.4 Å³ per formula unit, formation energy -5255 kJ/mol

TmFe2Ge2
Space group I4/mmm (No. 139), 10 atoms in the conventional cell
Cell: a = 3.878 Å, c = 10.695 Å
Tm ×2 at 0.5000 0.5000 0.5000; neighbours 8 Ge at 3.01 Å, 8 Fe at 3.30 Å, 4 Tm at 3.88 Å
Fe ×4 at 0.0000 0.5000 0.2500; neighbours 4 Ge at 2.42 Å, 4 Fe at 2.74 Å, 4 Tm at 3.30 Å
Ge ×4 at 0.5000 0.5000 0.1150; neighbours 4 Fe at 2.42 Å, 1 Ge at 2.46 Å, 4 Tm at 3.01 Å
Volume 80.4 Å³ per formula unit, formation energy -237 kJ/mol